Solid-state reactions, energies at 0 K (computed, from a machine-learned potential)

Na2S + 2 AgI ⟶ 2 NaI + Ag2S
Formation energies (eV): Na2S -3.8522; AgI -0.6455; NaI -3.0047; Ag2S -0.3085.
ΔE = 2×(-3.0047) + 1×(-0.3085) − 1×(-3.8522) − 2×(-0.6455) ≈ -1.17 ± 0.16 eV

2 KCl + MgO ⟶ K2O + MgCl2
Formation energies (eV): KCl -4.5281; MgO -6.2569; K2O -3.6284; MgCl2 -6.6700.
ΔE = 1×(-3.6284) + 1×(-6.6700) − 2×(-4.5281) − 1×(-6.2569) ≈ 5.01 ± 0.1 eV

2 CsI + CdO ⟶ Cs2O + CdI2
Formation energies (eV): CsI -3.61; CdO -2.66; Cs2O -3.52; CdI2 -2.13.
ΔE = 1×(-3.52) + 1×(-2.13) − 2×(-3.61) − 1×(-2.66) = 4.23 ± 0.1 eV

Lowest-energy products of mixtures of solids, 0 K

Na2S + Eu ⟶ 2 Na + EuS   -1.10 ± 0.14 eV
SrI2 + 2 Rb ⟶ Sr + 2 RbI   -1.03 ± 0.1 eV
Tc2O7 + La2O3: no products of lower energy found
VF5 + CoF2: no products of lower energy found
CaCl2 + AgCl: no products of lower energy found
MgTe + Cs2Te: no products of lower energy found
3 SnF4 + 2 U ⟶ Sn + 2 SnF2 + 2 UF4   -15.22 ± 0.3 eV
3 CeO2 + 4 Tm ⟶ 3 Ce + 2 Tm2O3   -5.09 ± 0.3 eV
3 ZrO2 + 4 Pr ⟶ 3 Zr + 2 Pr2O3   -3.07 ± 0.3 eV
3 WO2 + 4 Sc ⟶ 3 W + 2 Sc2O3   -21.40 ± 0.3 eV

Na2S + Er2S3 -> 2 NaErS2
Formation energies (eV): Na2S −3.85; Er2S3 −11.98; NaErS2 −8.60.
ΔE = 2×(−8.60) − 1×(−3.85) − 1×(−11.98) = −1.37 ± 0.18 eV

2 NbF5 + 2 V -> Nb2F5 + VF2 + VF3
Formation energies (eV): NbF5 −18.97; V 0.00; Nb2F5 −19.94; VF2 −8.83; VF3 −12.67.
ΔE = 1×(−19.94) + 1×(−8.83) + 1×(−12.67) − 2×(−18.97) − 2×(0.00) = −3.50 ± 0.3 eV

MgBr2 + GeBr4: no products of lower energy found

NaS polymorphs (±0.3 kcal/mol)

A) P6_3/mmc, 43.5 Å³ per formula unit, energy above the lowest 0.0 kcal/mol; a = 4.440 Å, c = 10.182 Å
   Na (0.000, 0.000, 0.000): 6 S at 2.95 Å
   Na (0.333, 0.667, 0.250): 6 S at 2.78 Å
   S (0.333, 0.667, 0.644): 1 S at 2.16 Å, 6 Na at 2.78–2.95 Å
B) P-62m, 44.1 Å³ per formula unit, energy above the lowest 0.0 kcal/mol; a = 7.550 Å, c = 5.358 Å
   Na (0.310, 0.000, 0.000): 6 S at 2.82–2.84 Å
   Na (0.643, 0.000, 0.500): 6 S at 2.90–2.92 Å
   S (0.000, 0.000, 0.302): 1 S at 2.13 Å, 6 Na at 2.84–2.90 Å
   S (0.333, 0.667, 0.200): 1 S at 2.14 Å, 6 Na at 2.82–2.92 Å
C) P4/mmm, 36.2 Å³ per formula unit, energy above the lowest 13.0 kcal/mol; a = 3.703 Å, c = 2.639 Å
   Na (0.000, 0.000, 0.000): 8 S at 2.93 Å
   S (0.500, 0.500, 0.500): 8 Na at 2.93 Å

Solid-state reactions, energies at 0 K

2 Na2S + HfBr4 ⟶ 4 NaBr + HfS2   -483 ± 20 kJ/mol
3 MgO + Sc2Se3 ⟶ 3 MgSe + Sc2O3   -42 ± 30 kJ/mol

3 Na2S + FeS → Na6FeS4
Formation energies (kJ/mol): Na2S -371.7; FeS -89.7; Na6FeS4 -1232.0.
ΔE = 1×(-1232.0) − 3×(-371.7) − 1×(-89.7) ≈ -27 ± 20 kJ/mol

5 PbF2 + 2 NdF3 → Pb5Nd2F16
Formation energies (kJ/mol): PbF2 -672; NdF3 -1699; Pb5Nd2F16 -6688.
ΔE = 1×(-6688) − 5×(-672) − 2×(-1699) = 70 ± 16 kJ/mol

2 MnCl2 + 3 RbCl → Rb3Mn2Cl7
Formation energies (kJ/mol): MnCl2 -494.24; RbCl -436.05; Rb3Mn2Cl7 -2359.92.
ΔE = 1×(-2359.92) − 2×(-494.24) − 3×(-436.05) ≈ -63 ± 8 kJ/mol

Crystal structures (±0.05 eV/atom)

Nb4VS8
Space group P6_3/mmc (No. 194), 26 atoms in the conventional cell
Cell: a = 6.613 Å, c = 12.099 Å
Nb ×2 at 0.0000 0.0000 0.7500
Nb ×6 at 0.4944 0.9889 0.7500
V ×2 at 0.0000 0.0000 0.0000
S ×4 at 0.6667 0.3333 0.3823
S ×12 at 0.8329 0.6657 0.8792
Volume 229.1 Å³ per formula unit, formation energy -1.321 eV/atom
Same arrangement of atoms: CoNb4Se8, MnNb4S8, CrTa4Se8, MnTa4S8

Nb3VS6
Space group P6_322 (No. 182), 20 atoms in the conventional cell
Cell: a = 5.735 Å, c = 12.167 Å
Nb ×4 at 0.3333 0.6667 0.5019
Nb ×2 at 0.0000 0.0000 0.5000
V ×2 at 0.6667 0.3333 0.7500
S ×12 at 0.6675 0.6682 0.3709
Volume 173.3 Å³ per formula unit, formation energy -1.349 eV/atom
Same arrangement of atoms: Nb3VSe6, CrNb3S6, MnNb3S6, Ta3VS6

NbW3S8
Space group Pmm2 (No. 25), 12 atoms in the conventional cell
Cell: a = 3.194 Å, b = 12.159 Å, c = 5.536 Å
Nb ×1 at 0.5000 0.0000 0.1724
W ×1 at 0.0000 0.0000 0.6619
W ×1 at 0.0000 0.5000 0.3332
W ×1 at 0.5000 0.5000 0.8331
S ×2 at 0.5000 0.3722 0.1664
S ×2 at 0.0000 0.3722 0.6665
S ×2 at 0.0000 0.1309 0.3379
S ×2 at 0.5000 0.1274 0.8289
Volume 215.0 Å³ per formula unit, formation energy -0.950 eV/atom

Nb3WS8
Space group R3m (No. 160), 36 atoms in the conventional cell
Cell: a = 3.272 Å, c = 72.105 Å
Nb ×3 at 0.6667 0.3333 0.3334
Nb ×3 at 0.0000 0.0000 0.2501
Nb ×3 at 0.3333 0.6667 0.1668
W ×3 at 0.6667 0.3333 0.0834
S ×3 at 0.3333 0.6667 0.1046
S ×3 at 0.6667 0.3333 0.0219
S ×3 at 0.6667 0.3333 0.2719
S ×3 at 0.0000 0.0000 0.1885
S ×3 at 0.3333 0.6667 0.3116
S ×3 at 0.6667 0.3333 0.2282
S ×3 at 0.0000 0.0000 0.1449
S ×3 at 0.3333 0.6667 0.0622
Volume 222.9 Å³ per formula unit, formation energy -1.077 eV/atom

NbSb2
Space group C2/m (No. 12), 12 atoms in the conventional cell
Cell: a = 10.210 Å, b = 3.622 Å, c = 8.317 Å, β = 120.03 °
Nb ×4 at 0.6524 0.5000 0.6907
Sb ×4 at 0.9054 0.5000 0.6129
Sb ×4 at 0.8525 0.0000 0.9653
Volume 66.6 Å³ per formula unit, formation energy -0.393 eV/atom

Nb2Sb
Space group Cm (No. 8), 42 atoms in the conventional cell
Cell: a = 9.097 Å, b = 3.259 Å, c = 28.436 Å, β = 91.61 °
Nb ×2 at 0.1757 0.5000 0.8627
Nb ×2 at 0.1754 0.5000 0.7653
Nb ×2 at 0.3831 0.0000 0.7214
Nb ×2 at 0.1750 0.5000 0.9603
Nb ×2 at 0.0926 0.0000 0.5788
Nb ×2 at 0.3033 0.5000 0.4355
Nb ×2 at 0.3024 0.5000 0.3348
Nb ×2 at 0.3809 0.0000 0.6216
Nb ×2 at 0.0138 0.5000 0.2922
Nb ×2 at 0.0917 0.0000 0.4782
Nb ×2 at 0.2238 0.0000 0.1483
Nb ×2 at 0.4498 0.5000 0.0044
Nb ×2 at 0.0131 0.5000 0.1915
Nb ×2 at 0.2249 0.0000 0.0472
Sb ×2 at 0.3955 0.0000 0.9156
Sb ×2 at 0.4571 0.5000 0.8085
Sb ×2 at 0.1644 0.5000 0.6653
Sb ×2 at 0.3752 0.0000 0.5219
Sb ×2 at 0.0859 0.0000 0.3785
Sb ×2 at 0.2963 0.5000 0.2351
Sb ×2 at 0.0061 0.5000 0.0923
Volume 60.2 Å³ per formula unit, formation energy 0.065 eV/atom

Nb3Sb
Space group Pm-3n (No. 223), 8 atoms in the conventional cell
Cell: a = 5.250 Å
Nb ×6 at 0.7500 0.5000 0.0000
Sb ×2 at 0.5000 0.5000 0.5000
Volume 72.3 Å³ per formula unit, formation energy -0.393 eV/atom
Same arrangement of atoms: Nb3Tl, V3Pt, Nb3Bi, Ti3Au

Nb5Sb4
Space group I4/m (No. 87), 18 atoms in the conventional cell
Cell: a = 10.199 Å, c = 3.410 Å
Nb ×8 at 0.6587 0.9550 0.0000
Nb ×2 at 0.5000 0.5000 0.5000
Sb ×8 at 0.8221 0.1372 0.5000
Volume 177.3 Å³ per formula unit, formation energy -0.156 eV/atom
Same arrangement of atoms: Ta5Sb4

Nb3X (Pm-3n), X = Si, Ge and Pb (±0.05 eV per atom)

| compound | a (Å) | volume per formula unit (Å³) | energy of formation (eV per formula unit) |
| --- | --- | --- | --- |
| Nb3Si | 5.077 | 65.4 | -1.51 |
| Nb3Ge | 5.121 | 67.1 | -1.38 |
| Nb3Pb | 5.314 | 75.0 | -0.12 |